Relaxed crystal structure (computed, from a machine-learned potential, ±3 kJ/mol per atom)

Na21In5O15
Space group Cm (No. 8), 82 atoms in the conventional cell
Cell: a = 11.248 Å, b = 15.951 Å, c = 9.113 Å, β = 126.03 °
Na ×2 at 0.7821 0.5000 0.6961; neighbours 4 O at 2.25–2.44 Å
Na ×4 at 0.8572 0.6038 0.0059; neighbours 4 O at 2.33–2.52 Å
Na ×2 at 0.1229 0.5000 0.8272; neighbours 3 O at 2.31 Å
Na ×4 at 0.0798 0.6432 0.9749; neighbours 4 O at 2.27–2.42 Å
Na ×4 at 0.9087 0.6528 0.5533; neighbours 3 O at 2.22–2.33 Å
Na ×4 at 0.3847 0.6528 0.5071; neighbours 4 O at 2.31–2.64 Å
Na ×4 at 0.5877 0.6132 0.4195; neighbours 4 O at 2.32–2.47 Å
Na ×4 at 0.1668 0.6017 0.5445; neighbours 4 O at 2.31–2.75 Å
Na ×4 at 0.1983 0.7791 0.2024; neighbours 4 O at 2.34–2.64 Å
Na ×4 at 0.9959 0.7262 0.2854; neighbours 4 O at 2.16–2.39 Å
Na ×4 at 0.7271 0.7287 0.7210; neighbours 4 O at 2.25–2.46 Å
Na ×2 at 0.2376 0.5000 0.2455; neighbours 4 O at 2.34–2.83 Å
In ×2 at 0.8069 0.5000 0.2583; neighbours 3 O at 2.00–2.10 Å, 1 In at 2.76 Å
In ×2 at 0.0040 0.0000 0.0595; neighbours 1 O at 2.40 Å, 3 In at 2.72–2.76 Å
In ×4 at 0.3611 0.6472 0.0074; neighbours 3 O at 2.08–2.12 Å, 1 In at 2.72 Å
In ×2 at 0.5459 0.5000 0.7588; neighbours 3 O at 2.07 Å
O ×4 at 0.9087 0.6105 0.3085; neighbours 1 In at 2.00 Å, 5 Na at 2.16–2.64 Å
O ×2 at 0.0047 0.5000 0.9663; neighbours 7 Na at 2.25–2.52 Å
O ×2 at 0.6963 0.5000 0.3797; neighbours 2 In at 2.10–2.40 Å, 3 Na at 2.32–2.44 Å
O ×4 at 0.9440 0.7364 0.0069; neighbours 1 In at 2.08 Å, 5 Na at 2.25–2.41 Å
O ×4 at 0.6317 0.5995 0.7030; neighbours 1 In at 2.07 Å, 5 Na at 2.29–2.41 Å
O ×4 at 0.2300 0.7575 0.4778; neighbours 7 Na at 2.20–2.75 Å
O ×4 at 0.1464 0.6385 0.7737; neighbours 1 In at 2.08 Å, 5 Na at 2.22–2.46 Å
O ×4 at 0.3360 0.6587 0.2194; neighbours 1 In at 2.12 Å, 6 Na at 2.34–2.83 Å
O ×2 at 0.3210 0.5000 0.5527; neighbours 1 In at 2.08 Å, 5 Na at 2.34–2.64 Å
Volume 661.1 Å³ per formula unit, formation energy -5698 kJ/mol